# Relaxed crystal structures (computed, from a machine-learned potential, ±0.05 eV/atom)

### NaGa2Nb2P5SO24
Space group P1 (No. 1), 105 atoms in the conventional cell
Cell: a = 8.443 Å, b = 8.454 Å, c = 21.850 Å, α = 89.87 °, β = 89.92 °, γ = 60.10 °
Na: neighbours 6 O at 2.34–2.62 Å
Nb: neighbours 6 O at 1.88–2.11 Å
Ga: neighbours 6 O at 1.86–2.08 Å
P: neighbours 4 O at 1.49–1.59 Å
S: neighbours 4 O at 1.44–1.50 Å
O: neighbours 0 to 1 P at 1.49–1.59 Å, 0 to 1 Nb at 1.88–2.11 Å, 0 to 1 S at 1.44–1.50 Å, 0 to 1 Ga at 1.86–2.08 Å, 0 to 1 Na at 2.34–2.62 Å
Volume 450.6 Å³ per formula unit, formation energy -2.461 eV/atom

### EuBN2
Space group R-3c (No. 167), 72 atoms in the conventional cell
Cell: a = 11.890 Å, c = 6.761 Å
Eu ×18 at 0.1204 0.7871 0.5833; neighbours 7 N at 2.43–2.59 Å
B ×18 at 0.7878 0.4545 0.5833; neighbours 3 N at 1.46 Å
N ×18 at 0.2085 0.5418 0.9167; neighbours 2 B at 1.46 Å, 2 Eu at 2.43 Å
N ×18 at 0.9112 0.5779 0.5833; neighbours 1 B at 1.47 Å, 5 Eu at 2.47–2.59 Å
Volume 46.0 Å³ per formula unit, formation energy -1.288 eV/atom

### NbSn2
Space group Fddd (No. 70), 48 atoms in the conventional cell, origin choice 2
Cell: a = 5.621 Å, b = 9.792 Å, c = 19.079 Å
Nb ×16 at 0.1250 0.6250 0.9980; neighbours 2 Nb at 2.82 Å, 8 Sn at 2.85–2.94 Å
Sn ×16 at 0.1250 0.9556 0.6250; neighbours 4 Nb at 2.85–2.94 Å, 3 Sn at 3.22–3.32 Å
Sn ×16 at 0.1250 0.6250 0.7070; neighbours 4 Nb at 2.93 Å, 3 Sn at 3.13–3.27 Å
Volume 65.6 Å³ per formula unit, formation energy -0.217 eV/atom